Relaxed crystal structures (calculated, ±0.03 eV/atom)

### Ba7Al64O103
Space group P-62m (No. 189), 174 atoms in the conventional cell
Cell: a = 9.670 Å, c = 22.859 Å
Ba ×3; neighbours 9 O at 2.76–3.24 Å
Ba ×2; neighbours 9 O at 2.93–2.95 Å
Ba ×2; neighbours 12 O at 2.69–3.54 Å
Al ×4; neighbours 4 O at 1.71–1.76 Å
Al ×12; neighbours 6 O at 1.82–1.98 Å
Al ×2; neighbours 4 O at 1.73–1.76 Å
Al ×12; neighbours 6 O at 1.84–2.04 Å
Al ×6; neighbours 4 O at 1.68–1.79 Å
Al ×4; neighbours 4 O at 1.78–1.82 Å
Al ×6; neighbours 6 O at 1.80–1.94 Å
Al ×6; neighbours 4 O at 1.76–1.80 Å
Al ×6; neighbours 6 O at 1.81–1.97 Å
Al ×6; neighbours 4 O at 1.74–1.83 Å
O ×12; neighbours 3 Al at 1.76–1.87 Å, 1 Ba at 2.79 Å
O ×6; neighbours 4 Al at 1.80–1.96 Å
O ×12; neighbours 3 Al at 1.75–1.93 Å, 1 Ba at 2.93 Å
O ×6; neighbours 4 Al at 1.80–1.98 Å
O ×6; neighbours 3 Al at 1.72–1.82 Å
O ×12; neighbours 4 Al at 1.78–2.04 Å
O ×3; neighbours 2 Al at 1.74 Å, 2 Ba at 2.95 Å
O ×12; neighbours 3 Al at 1.76–1.91 Å, 1 Ba at 2.89 Å
O ×6; neighbours 3 Al at 1.76–1.86 Å, 1 Ba at 2.76 Å
O ×4; neighbours 4 Al at 1.82–1.95 Å
O ×3; neighbours 2 Al at 1.68 Å
O ×6; neighbours 3 Al at 1.80–1.87 Å, 1 Ba at 2.69 Å
O ×6; neighbours 3 Al at 1.81–1.84 Å
O ×6; neighbours 3 Al at 1.79–1.83 Å, 1 Ba at 3.54 Å
O ×2; neighbours 2 Al at 1.71 Å, 3 Ba at 3.24 Å
O ×1; neighbours 2 Al at 1.73 Å, 3 Ba at 3.20 Å
Volume 1851.0 Å³ per formula unit, formation energy -3.494 eV/atom

### BaAl3P2O14
Space group C2 (No. 5), 40 atoms in the conventional cell
Cell: a = 12.151 Å, b = 7.022 Å, c = 7.266 Å, β = 123.51 °
Ba ×2; neighbours 12 O at 2.83–2.90 Å
Al ×4; neighbours 6 O at 1.84–2.03 Å
Al ×2; neighbours 6 O at 1.85–1.93 Å
P ×4; neighbours 4 O at 1.52–1.59 Å
O ×4; neighbours 1 P at 1.59 Å
O ×4; neighbours 1 P at 1.52 Å, 1 Al at 2.03 Å, 1 Ba at 2.85 Å
O ×4; neighbours 2 Al at 1.85 Å, 1 Ba at 2.88 Å
O ×4; neighbours 1 P at 1.52 Å, 1 Al at 1.90 Å, 1 Ba at 2.85 Å
O ×4; neighbours 2 Al at 1.84 Å, 1 Ba at 2.90 Å
O ×4; neighbours 2 Al at 1.84 Å, 1 Ba at 2.87 Å
O ×4; neighbours 1 P at 1.52 Å, 1 Al at 1.93 Å, 1 Ba at 2.83 Å
Volume 258.5 Å³ per formula unit, formation energy -2.102 eV/atom

### Ba6Al2Rh4O15
Space group Pm (No. 6), 27 atoms in the conventional cell
Cell: a = 5.675 Å, b = 14.164 Å, c = 5.684 Å, β = 119.86 °
Ba ×2; neighbours 9 O at 2.47–3.02 Å
Ba ×2; neighbours 11 O at 2.67–3.48 Å
Ba ×1; neighbours 10 O at 2.63–3.17 Å
Ba ×1; neighbours 8 O at 2.62–3.11 Å
Al ×2; neighbours 4 O at 1.74 Å
Rh ×2; neighbours 5 O at 2.00–2.05 Å, 1 Rh at 2.49 Å
Rh ×2; neighbours 6 O at 2.00–2.16 Å
O ×2; neighbours 2 Rh at 2.00–2.05 Å, 4 Ba at 2.47–3.17 Å
O ×2; neighbours 2 Rh at 2.03–2.05 Å, 4 Ba at 2.63–3.02 Å
O ×2; neighbours 2 Rh at 2.03–2.06 Å, 4 Ba at 2.63–2.94 Å
O ×2; neighbours 1 Al at 1.75 Å, 1 Rh at 2.16 Å, 4 Ba at 2.62–3.48 Å
O ×2; neighbours 1 Al at 1.74 Å, 1 Rh at 2.06 Å, 4 Ba at 2.76–3.04 Å
O ×2; neighbours 1 Al at 1.74 Å, 1 Rh at 2.06 Å, 4 Ba at 2.75–2.94 Å
O ×1; neighbours 2 Rh at 2.01 Å, 4 Ba at 2.71–2.90 Å
O ×1; neighbours 2 Rh at 2.00 Å, 4 Ba at 2.76–2.93 Å
O ×1; neighbours 2 Al at 1.74 Å, 2 Ba at 2.94–3.11 Å
Volume 396.3 Å³ per formula unit, formation energy -2.293 eV/atom

### Ba5AlRu2O11
Space group Pnma (No. 62), 76 atoms in the conventional cell
Cell: a = 18.693 Å, b = 5.761 Å, c = 11.002 Å
Ba ×4; neighbours 11 O at 2.75–3.61 Å
Ba ×4; neighbours 11 O at 2.74–3.02 Å
Ba ×4; neighbours 9 O at 2.68–2.89 Å
Ba ×4; neighbours 9 O at 2.55–3.60 Å
Ba ×4; neighbours 9 O at 2.49–3.13 Å
Al ×4; neighbours 4 O at 1.73–1.75 Å
Ru ×4; neighbours 6 O at 1.88–2.07 Å, 1 Ru at 2.69 Å
Ru ×4; neighbours 6 O at 1.87–2.03 Å, 1 Ru at 2.69 Å
O ×8; neighbours 2 Ru at 2.02–2.07 Å, 4 Ba at 2.75–2.92 Å
O ×8; neighbours 1 Ru at 1.88 Å, 5 Ba at 2.65–3.13 Å
O ×4; neighbours 1 Ru at 1.92 Å, 5 Ba at 2.75–3.60 Å
O ×4; neighbours 1 Al at 1.73 Å, 5 Ba at 2.55–3.61 Å
O ×4; neighbours 1 Al at 1.74 Å, 4 Ba at 2.49–3.11 Å
O ×8; neighbours 1 Al at 1.75 Å, 1 Ru at 2.02 Å, 4 Ba at 2.74–3.08 Å
O ×4; neighbours 2 Ru at 2.03–2.05 Å, 4 Ba at 2.74–2.89 Å
O ×4; neighbours 1 Ru at 1.87 Å, 5 Ba at 2.69–3.09 Å
Volume 296.2 Å³ per formula unit, formation energy -2.546 eV/atom